Relaxed crystal structures (computed, ±5 kJ/mol per atom)

TiPtAl
Space group P6_3/mmc (No. 194), 6 atoms in the conventional cell
Cell: a = 4.385 Å, c = 5.453 Å
Ti ×2 at 0.0000 0.0000 0.0000; neighbours 2 Ti at 2.73 Å, 6 Pt at 2.88 Å, 6 Al at 2.88 Å
Al ×2 at 0.3333 0.6667 0.2500; neighbours 5 Pt at 2.53–2.73 Å, 6 Ti at 2.88 Å
Pt ×2 at 0.6667 0.3333 0.2500; neighbours 5 Al at 2.53–2.73 Å, 6 Ti at 2.88 Å
Volume 45.4 Å³ per formula unit, formation energy -263 kJ/mol
Same arrangement of atoms: CoNiSn, CoNiSb, MnCoGe, LiRhIn

---

CuH10As4O16
Space group P-1 (No. 2), 31 atoms in the conventional cell
Cell: a = 5.383 Å, b = 7.546 Å, c = 8.157 Å, α = 106.29 °, β = 97.84 °, γ = 93.67 °
Cu ×1 at 0.0000 0.0000 0.0000; neighbours 4 O at 1.93–1.98 Å
As ×2 at 0.0407 0.2818 0.6998; neighbours 4 O at 1.65–1.70 Å
As ×2 at 0.4173 0.8088 0.7928; neighbours 4 O at 1.66–1.71 Å
H ×2 at 0.0962 0.1114 0.4306; neighbours 1 O at 0.99 Å
H ×2 at 0.9801 0.5867 0.7824; neighbours 1 O at 1.00 Å
H ×2 at 0.3311 0.2885 0.9256; neighbours 1 O at 0.99 Å
H ×2 at 0.5675 0.5430 0.6559; neighbours 1 O at 0.98 Å
H ×2 at 0.5838 0.0359 0.6972; neighbours 1 O at 1.00 Å
O ×2 at 0.8687 0.4668 0.7337; neighbours 1 H at 1.00 Å, 1 As at 1.70 Å
O ×2 at 0.1073 0.2444 0.4958; neighbours 1 H at 0.99 Å, 1 As at 1.70 Å
O ×2 at 0.8883 0.0976 0.7252; neighbours 1 As at 1.65 Å
O ×2 at 0.3128 0.3621 0.8419; neighbours 1 H at 0.99 Å, 1 As at 1.70 Å
O ×2 at 0.6715 0.8445 0.9438; neighbours 1 As at 1.66 Å, 1 Cu at 1.98 Å
O ×2 at 0.4132 0.6023 0.6390; neighbours 1 H at 0.98 Å, 1 As at 1.70 Å
O ×2 at 0.1455 0.7910 0.8650; neighbours 1 As at 1.66 Å, 1 Cu at 1.93 Å
O ×2 at 0.4112 0.9734 0.6857; neighbours 1 H at 1.00 Å, 1 As at 1.71 Å
Volume 313.2 Å³ per formula unit, formation energy -3692 kJ/mol

---

InTa3O9
Space group P2_1 (No. 4), 26 atoms in the conventional cell
Cell: a = 5.081 Å, b = 7.382 Å, c = 8.239 Å, β = 92.01 °
Ta ×2 at 0.5075 0.0181 0.9985; neighbours 6 O at 1.84–2.06 Å
Ta ×2 at 0.9721 0.4879 0.6963; neighbours 6 O at 1.83–2.17 Å
Ta ×2 at 0.9747 0.0034 0.6966; neighbours 6 O at 1.83–2.17 Å
In ×2 at 0.5269 0.2465 0.4422; neighbours 8 O at 2.16–2.54 Å
O ×2 at 0.6160 0.2536 0.9751; neighbours 2 Ta at 1.84–2.06 Å
O ×2 at 0.6475 0.9306 0.7862; neighbours 2 Ta at 1.92–2.02 Å, 1 In at 2.46 Å
O ×2 at 0.6480 0.5718 0.7841; neighbours 2 Ta at 1.92–2.02 Å, 1 In at 2.41 Å
O ×2 at 0.7543 0.9442 0.4725; neighbours 2 Ta at 2.03–2.17 Å, 2 In at 2.18–2.52 Å
O ×2 at 0.7549 0.5514 0.4720; neighbours 2 Ta at 2.02–2.17 Å, 2 In at 2.17–2.54 Å
O ×2 at 0.8210 0.2474 0.6497; neighbours 2 Ta at 1.97–2.00 Å, 1 In at 2.23 Å
O ×2 at 0.8285 0.9360 0.1204; neighbours 2 Ta at 1.83–1.98 Å
O ×2 at 0.8318 0.5617 0.1190; neighbours 2 Ta at 1.83–1.97 Å
O ×2 at 0.8922 0.2475 0.3169; neighbours 2 Ta at 2.01–2.04 Å, 1 In at 2.16 Å
Volume 154.4 Å³ per formula unit, formation energy -3536 kJ/mol

---

NbNCl6
Space group P1 (No. 1), 16 atoms in the conventional cell
Cell: a = 6.277 Å, b = 6.569 Å, c = 12.191 Å, α = 100.92 °, β = 90.09 °, γ = 118.37 °
Nb ×1 at 0.9581 0.4950 0.4847; neighbours 6 Cl at 2.25–2.52 Å
Nb ×1 at 0.4603 0.5051 0.0152; neighbours 6 Cl at 2.25–2.52 Å
N ×1 at 0.1043 0.0007 0.2505
N ×1 at 0.9172 0.9985 0.7504
Cl ×1 at 0.6584 0.1416 0.3895; neighbours 1 Nb at 2.26 Å
Cl ×1 at 0.3519 0.7972 0.6017; neighbours 1 Nb at 2.52 Å
Cl ×1 at 0.5135 0.8593 0.1097; neighbours 1 Nb at 2.26 Å
Cl ×1 at 0.5528 0.2027 0.8984; neighbours 1 Nb at 2.52 Å
Cl ×1 at 0.1744 0.5577 0.3303; neighbours 1 Nb at 2.31 Å
Cl ×1 at 0.7972 0.4301 0.6526; neighbours 1 Nb at 2.31 Å
Cl ×1 at 0.6169 0.4443 0.1697; neighbours 1 Nb at 2.31 Å
Cl ×1 at 0.3608 0.5676 0.8471; neighbours 1 Nb at 2.31 Å
Cl ×1 at 0.8761 0.6406 0.9528; neighbours 1 Nb at 2.50 Å
Cl ×1 at 0.0751 0.2333 0.0298; neighbours 1 Nb at 2.25 Å
Cl ×1 at 0.2400 0.3593 0.5464; neighbours 1 Nb at 2.50 Å
Cl ×1 at 0.8430 0.7671 0.4712; neighbours 1 Nb at 2.25 Å
Volume 216.0 Å³ per formula unit, formation energy -247 kJ/mol

---

Ta2Al
Space group P4_2/mnm (No. 136), 30 atoms in the conventional cell
Cell: a = 9.850 Å, c = 5.367 Å
Ta ×8 at 0.8127 0.8127 0.2486; neighbours 9 Ta at 2.67–3.27 Å, 5 Al at 2.93–3.11 Å
Ta ×8 at 0.4372 0.2362 0.5000; neighbours 5 Al at 2.67–2.87 Å, 7 Ta at 2.80–3.16 Å
Ta ×4 at 0.9020 0.0980 0.5000; neighbours 4 Al at 2.69–3.01 Å, 11 Ta at 2.73–3.27 Å
Al ×8 at 0.8638 0.5356 0.0000; neighbours 9 Ta at 2.69–3.11 Å, 1 Al at 2.77 Å
Al ×2 at 0.0000 0.0000 0.0000; neighbours 12 Ta at 2.67–3.01 Å
Volume 52.1 Å³ per formula unit, formation energy -27 kJ/mol

---

ZnMnO2
Space group C2/m (No. 12), 32 atoms in the conventional cell
Cell: a = 16.114 Å, b = 2.990 Å, c = 11.362 Å, β = 133.75 °
Mn ×4 at 0.3222 0.5000 0.4195; neighbours 5 O at 2.02–2.28 Å
Mn ×4 at 0.0954 0.5000 0.7721; neighbours 5 O at 2.03–2.22 Å
Zn ×4 at 0.9263 0.5000 0.7600; neighbours 5 O at 2.01–2.17 Å
Zn ×4 at 0.8201 0.0000 0.8938; neighbours 4 O at 1.88–2.06 Å
O ×4 at 0.0778 0.5000 0.4213; neighbours 1 Zn at 2.01 Å, 3 Mn at 2.02–2.03 Å
O ×4 at 0.3003 0.5000 0.2092; neighbours 2 Zn at 2.06 Å, 3 Mn at 2.15 Å
O ×4 at 0.1743 0.0000 0.2734; neighbours 3 Zn at 1.96–2.04 Å, 2 Mn at 2.28 Å
O ×4 at 0.0605 0.0000 0.8778; neighbours 3 Zn at 1.88–2.17 Å, 2 Mn at 2.22 Å
Volume 49.4 Å³ per formula unit, formation energy -683 kJ/mol

* * *

Relaxed crystal structure (±0.03 eV/atom)

### MgWSi2O6
Space group Pbca (No. 61), 80 atoms in the conventional cell
Cell: a = 5.323 Å, b = 18.666 Å, c = 9.177 Å
Mg ×8 at 0.6078 0.1273 0.1504; neighbours 6 O at 2.03–2.22 Å
Si ×8 at 0.5730 0.7275 0.6702; neighbours 4 O at 1.59–1.68 Å
Si ×8 at 0.7390 0.0192 0.8385; neighbours 4 O at 1.61–1.64 Å
W ×8 at 0.3747 0.6246 0.9748; neighbours 5 O at 2.12–2.57 Å
O ×8 at 0.9489 0.1916 0.5118; neighbours 1 Si at 1.60 Å, 1 Mg at 2.09 Å, 1 W at 2.13 Å
O ×8 at 0.2842 0.4383 0.0106; neighbours 1 Si at 1.61 Å, 1 Mg at 2.14 Å, 1 W at 2.17 Å
O ×8 at 0.7376 0.5686 0.3403; neighbours 1 Si at 1.64 Å, 1 W at 2.12 Å, 2 Mg at 2.14–2.22 Å
O ×8 at 0.9671 0.4579 0.2283; neighbours 2 Si at 1.63 Å
O ×8 at 0.9157 0.3118 0.6914; neighbours 1 Si at 1.59 Å, 2 Mg at 2.03–2.11 Å, 1 W at 2.57 Å
O ×8 at 0.1486 0.1933 0.7770; neighbours 2 Si at 1.66–1.68 Å, 1 W at 2.23 Å
Volume 114.0 Å³ per formula unit, formation energy -2.402 eV/atom